Rb2NaEF6, E = Pr, Nd, Tb, Ho, Er and Yb, space group Fm-3m (No. 225) (calculated, ±0.03 eV/atom)

compound   a (Å)  volume per formula unit (Å³)  E–F distance (Å)  formation energy (eV/atom)
Rb2NaPrF6  8.981  181.1                         2.25              -3.487
Rb2NaNdF6  8.955  179.5                         2.24              -3.497
Rb2NaTbF6  8.841  172.8                         2.18              -3.543
Rb2NaHoF6  8.795  170.1                         2.15              -3.572
Rb2NaErF6  8.776  169.0                         2.14              -3.583
Rb2NaYbF6  8.734  166.6                         2.12              -3.523

* * *

Reaction energies between solids at 0 K

6 RbF + Sc2Se3 = 3 Rb2Se + 2 ScF3   -0.98 ± 0.5 eV
3 LiBr + LuCl3 = 3 LiCl + LuBr3   -0.11 ± 0.07 eV
LiI + CsCl = LiCl + CsI   -0.44 ± 0.03 eV
3 BaTe + 2 AlBr3 = 3 BaBr2 + Al2Te3   -3.15 ± 0.4 eV
AlI3 + NdN = AlN + NdI3   -3.12 ± 0.2 eV
2 MgBr2 + HfF4 = 2 MgF2 + HfBr4   0.02 ± 0.08 eV
2 K2Se + ZrCl4 = 4 KCl + ZrSe2   -4.75 ± 0.3 eV
3 BeTe + Gd2Se3 = 3 BeSe + Gd2Te3   -0.34 ± 0.3 eV

* * *

4 RbF + HfO2 → 2 Rb2O + HfF4
Formation energies (kcal/mol): RbF −133; HfO2 −268; Rb2O −77; HfF4 −464.
ΔE = 2×(−77) + 1×(−464) − 4×(−133) − 1×(−268) = 182 ± 4 kcal/mol

2 AgCl + SrBr2 → 2 AgBr + SrCl2
Formation energies (kcal/mol): AgCl −30; SrBr2 −170; AgBr −22; SrCl2 −200.
ΔE = 2×(−22) + 1×(−200) − 2×(−30) − 1×(−170) = −14 ± 1.2 kcal/mol

Cs2O + BaSe → Cs2Se + BaO
Formation energies (kcal/mol): Cs2O −81; BaSe −110; Cs2Se −89; BaO −132.
ΔE = 1×(−89) + 1×(−132) − 1×(−81) − 1×(−110) = −30 ± 3 kcal/mol

3 Cs2O + 2 LuI3 → 6 CsI + Lu2O3
Formation energies (kcal/mol): Cs2O −81.1; LuI3 −133.3; CsI −83.2; Lu2O3 −458.3.
ΔE = 6×(−83.2) + 1×(−458.3) − 3×(−81.1) − 2×(−133.3) ≈ −448 ± 7 kcal/mol

2 KF + CdSe → K2Se + CdF2
Formation energies (kcal/mol): KF −136; CdSe −35; K2Se −89; CdF2 −169.
ΔE = 1×(−89) + 1×(−169) − 2×(−136) − 1×(−35) = 49 ± 4 kcal/mol

2 LiI + CdCl2 → 2 LiCl + CdI2
Formation energies (kcal/mol): LiI −65; CdCl2 −94; LiCl −98; CdI2 −49.
ΔE = 2×(−98) + 1×(−49) − 2×(−65) − 1×(−94) = −21 ± 1.2 kcal/mol

* * *

Lowest-energy products of mixtures of solids, 0 K

RbF + NiF2 ⟶ RbNiF3   -51 ± 4 kJ/mol
ZrI4 + 4 Li ⟶ Zr + 4 LiI   -590 ± 17 kJ/mol
3 Np2Se5 + 5 FeSe ⟶ 5 FeSe2 + 2 Np3Se5   -179 ± 90 kJ/mol
3 TiO2 + 4 Nd ⟶ 3 Ti + 2 Nd2O3   -767 ± 20 kJ/mol
CuBr2 + Os: no products of lower energy found
WBr6 + CrBr3: no products of lower energy found
3 SnTe + 2 Ir ⟶ Ir2Sn3Te3   -185 ± 30 kJ/mol
As2Te3 + 2 Ho ⟶ 2 As + Ho2Te3   -791 ± 30 kJ/mol
WO3 + 2 Er ⟶ W + Er2O3   -1048 ± 11 kJ/mol
ZnCl2 + FeCl2: no products of lower energy found